Crystal structures (computed, ±1.2 kcal/mol per atom)

ZnH8P2O10
Space group P2_1/c (No. 14), 42 atoms in the conventional cell
Cell: a = 5.267 Å, b = 9.869 Å, c = 8.625 Å, β = 123.63 °
Zn ×2 at 0.5000 0.0000 0.5000; neighbours 6 O at 2.09–2.12 Å
P ×4 at 0.5970 0.2145 0.8372; neighbours 4 O at 1.50–1.57 Å
H ×4 at 0.9146 0.0763 0.3394; neighbours 1 O at 0.99 Å
H ×4 at 0.9260 0.9545 0.2326; neighbours 1 O at 0.98 Å
H ×4 at 0.9591 0.1139 0.0943; neighbours 1 O at 0.98 Å
H ×4 at 0.3817 0.2168 0.9883; neighbours 1 O at 1.00 Å
O ×4 at 0.4868 0.1675 0.6438; neighbours 1 P at 1.50 Å, 1 Zn at 2.09 Å
O ×4 at 0.6315 0.3659 0.8642; neighbours 1 P at 1.51 Å, 1 Zn at 2.12 Å
O ×4 at 0.9095 0.1420 0.9710; neighbours 1 H at 0.98 Å, 1 P at 1.56 Å
O ×4 at 0.3667 0.1624 0.8860; neighbours 1 H at 1.00 Å, 1 P at 1.57 Å
O ×4 at 0.0375 0.0375 0.2959; neighbours 2 H at 0.98 Å, 1 Zn at 2.10 Å
Volume 186.6 Å³ per formula unit, formation energy −814 kcal/mol

Hg3Tl2Te4
Space group C2/c (No. 15), 36 atoms in the conventional cell
Cell: a = 12.592 Å, b = 7.363 Å, c = 13.612 Å, β = 117.33 °
Tl ×8 at 0.8437 0.0863 0.9569; neighbours 3 Te at 3.24–3.34 Å
Hg ×4 at 0.0000 0.8588 0.2500; neighbours 4 Te at 2.82–2.84 Å
Hg ×8 at 0.5589 0.8727 0.1498; neighbours 4 Te at 2.67–3.29 Å
Te ×8 at 0.6881 0.5942 0.2720; neighbours 3 Hg at 2.67–3.29 Å, 2 Tl at 3.24–3.34 Å
Te ×8 at 0.1071 0.6319 0.4372; neighbours 3 Hg at 2.67–3.22 Å, 1 Tl at 3.29 Å
Volume 280.3 Å³ per formula unit, formation energy −46 kcal/mol